Crystal structures of Mg14GaBi (calculated, ±2 kcal/mol)

A) Amm2, 363.0 Å³ per formula unit, energy above the lowest 3.8 kcal/mol; a = 10.293 Å, b = 6.447 Å, c = 10.942 Å
   Mg: 8 to 12 Mg at 3.13–3.30 Å, 0 to 2 Ga at 3.10–3.21 Å, 0 to 2 Bi at 3.15–3.20 Å
   Ga: 10 Mg at 3.10–3.21 Å, 2 Bi at 3.22 Å
   Bi: 10 Mg at 3.15–3.20 Å, 2 Ga at 3.22 Å

B) P-6m2, 359.7 Å³ per formula unit, energy above the lowest 0.0 kcal/mol; a = 6.333 Å, c = 10.357 Å
   Mg: 10 to 12 Mg at 3.10–3.24 Å, 0 to 2 Ga at 3.10–3.17 Å, 0 to 2 Bi at 3.17–3.25 Å
   Ga: 12 Mg at 3.10–3.17 Å
   Bi: 12 Mg at 3.17–3.25 Å


Crystal structures of Mg14GaHfO16 (±5 kcal/mol)

A) Pm, 314.9 Å³ per formula unit, relative energy 0.0 kcal/mol
   Hf: 6 O at 2.01–2.21 Å
   Mg: 6 O at 1.95–2.28 Å
   Ga: 5 O at 1.82–2.34 Å
   O: 4 to 6 Mg at 1.95–2.28 Å, 0 to 1 Ga at 1.82–2.34 Å, 0 to 2 Hf at 2.01–2.21 Å
B) P4mm, 313.9 Å³ per formula unit, relative energy 4.0 kcal/mol
   Hf: 6 O at 2.14–2.16 Å
   Mg: 6 O at 1.95–2.22 Å
   Ga: 5 O at 1.83–2.33 Å
   O: 4 to 6 Mg at 1.95–2.22 Å, 0 to 1 Ga at 1.83–2.33 Å, 0 to 2 Hf at 2.14–2.16 Å


Crystal structures of Mg14GaSb (±7 meV/atom)

A) P-6m2, 353.2 Å³ per formula unit, energy above the lowest 0 meV/atom; a = 6.294 Å, c = 10.296 Å
   Mg: 10 to 12 Mg at 3.11–3.19 Å, 0 to 2 Ga at 3.11–3.15 Å, 0 to 2 Sb at 3.15–3.20 Å
   Ga: 12 Mg at 3.11–3.15 Å
   Sb: 12 Mg at 3.15–3.20 Å

B) Amm2, 356.7 Å³ per formula unit, energy above the lowest 11 meV/atom; a = 10.237 Å, b = 6.400 Å, c = 10.889 Å
   Mg: 8 to 12 Mg at 3.11–3.25 Å, 0 to 2 Ga at 3.09–3.21 Å, 0 to 2 Sb at 3.12–3.20 Å
   Ga: 10 Mg at 3.09–3.21 Å, 2 Sb at 3.20 Å
   Sb: 10 Mg at 3.12–3.20 Å, 2 Ga at 3.20 Å


Crystal structures of Mg14GaSi (±10 kJ/mol)

a) P-6m2, 340.7 Å³ per formula unit, energy above the lowest 0.0 kJ/mol
   Mg: 10 to 12 Mg at 3.07–3.16 Å, 0 to 2 Si at 3.06–3.12 Å, 0 to 2 Ga at 3.12 Å
   Ga: 12 Mg at 3.12 Å
   Si: 12 Mg at 3.06–3.12 Å
b) Pm, 344.2 Å³ per formula unit, energy above the lowest 5.0 kJ/mol
   Mg: 8 to 12 Mg at 2.98–3.32 Å, 0 to 1 Si at 2.91–3.03 Å, 0 to 2 Ga at 2.91–3.26 Å
   Ga: 1 Si at 2.77 Å, 10 Mg at 2.91–3.26 Å
   Si: 1 Ga at 2.77 Å, 8 Mg at 2.91–3.03 Å